## Crystal structures (computed, machine-learned potential, ±0.05 eV per atom)

### MgCo4Ti2O8
Space group Imm2 (No. 44), 30 atoms in the conventional cell
Cell: a = 5.784 Å, b = 5.793 Å, c = 10.688 Å
Mg ×2 at 0.0000 0.0000 0.4921; neighbours 4 O at 1.91–2.00 Å
Ti ×4 at 0.5000 0.7591 0.1892; neighbours 5 O at 1.86–2.02 Å, 2 Co at 2.40 Å, 1 Ti at 2.79 Å
Co ×2 at 0.5000 0.5000 0.4992; neighbours 4 O at 2.07–2.11 Å
Co ×2 at 0.0000 0.5000 0.2587; neighbours 4 O at 1.93–2.09 Å
Co ×4 at 0.7423 0.0000 0.3168; neighbours 5 O at 2.01–2.06 Å, 2 Ti at 2.40 Å
O ×4 at 0.2875 0.5000 0.1403; neighbours 1 Mg at 2.00 Å, 2 Ti at 2.01 Å, 1 Co at 2.09 Å
O ×4 at 0.0000 0.2254 0.3615; neighbours 1 Mg at 1.91 Å, 3 Co at 1.93–2.04 Å
O ×4 at 0.5000 0.2456 0.3632; neighbours 1 Ti at 1.86 Å, 3 Co at 2.06 Å
O ×4 at 0.2736 0.0000 0.1292; neighbours 2 Co at 2.01–2.11 Å, 2 Ti at 2.02 Å
Volume 179.1 Å³ per formula unit, formation energy -25.82 eV per formula unit

---

### NiPb2N6O12
Space group C2/m (No. 12), 42 atoms in the conventional cell
Cell: a = 14.826 Å, b = 7.427 Å, c = 5.808 Å, β = 102.57 °
Ni ×2 at 0.0000 0.0000 0.5000; neighbours 6 N at 1.93 Å
Pb ×4 at 0.7364 0.0000 0.7248; neighbours 9 O at 2.39–3.00 Å
N ×8 at 0.5672 0.6523 0.3274; neighbours 2 O at 1.46–1.48 Å, 1 Ni at 1.93 Å
N ×4 at 0.8722 0.0000 0.3345; neighbours 2 O at 1.47 Å, 1 Ni at 1.93 Å
O ×8 at 0.7882 0.7389 0.9562; neighbours 1 O at 1.35 Å, 2 Pb at 2.39–2.65 Å
O ×4 at 0.5878 0.5000 0.1890; neighbours 2 N at 1.46 Å, 1 Pb at 2.54 Å
O ×8 at 0.8514 0.1534 0.4740; neighbours 2 N at 1.47 Å, 2 Pb at 2.72–3.00 Å
O ×4 at 0.9809 0.5000 0.3970; neighbours 1 O at 1.21 Å
Volume 312.1 Å³ per formula unit, formation energy 10.19 eV per formula unit

---

### SrMg6Hf
Space group Cmmm (No. 65), 16 atoms in the conventional cell
Cell: a = 9.259 Å, b = 9.311 Å, c = 4.660 Å
Sr ×2 at 0.5000 0.5000 0.0000; neighbours 12 Mg at 3.28–3.43 Å, 2 Sr at 4.66 Å
Hf ×2 at 0.0000 0.5000 0.0000; neighbours 12 Mg at 3.15–3.28 Å
Mg ×4 at 0.7500 0.2500 0.0000; neighbours 2 Hf at 3.28 Å, 2 Sr at 3.28 Å, 8 Mg at 3.29 Å
Mg ×4 at 0.5000 0.7705 0.5000; neighbours 6 Mg at 3.01–3.29 Å, 2 Hf at 3.16 Å, 2 Sr at 3.43 Å
Mg ×4 at 0.7706 0.5000 0.5000; neighbours 6 Mg at 3.01–3.30 Å, 2 Hf at 3.15 Å, 2 Sr at 3.42 Å
Volume 200.9 Å³ per formula unit, formation energy 0.83 eV per formula unit

---

### Re2H4O9
Space group P2_1/m (No. 11), 30 atoms in the conventional cell
Cell: a = 4.898 Å, b = 8.793 Å, c = 8.057 Å, β = 100.86 °
Re ×2 at 0.1266 0.7500 0.0990; neighbours 6 O at 1.70–2.20 Å
Re ×2 at 0.5346 0.7500 0.5560; neighbours 4 O at 1.71–1.77 Å
H ×4 at 0.2637 0.4558 0.8522; neighbours 1 O at 0.97 Å
H ×4 at 0.9954 0.5173 0.2943; neighbours 1 O at 0.98 Å
O ×2 at 0.3309 0.7500 0.3494; neighbours 2 Re at 1.77–2.08 Å
O ×2 at 0.3139 0.7500 0.6966; neighbours 1 Re at 1.71 Å
O ×2 at 0.8436 0.7500 0.9396; neighbours 1 Re at 1.70 Å
O ×4 at 0.3162 0.5963 0.0557; neighbours 1 Re at 1.71 Å
O ×4 at 0.7412 0.5908 0.5870; neighbours 1 Re at 1.72 Å
O ×4 at 0.8804 0.5956 0.2283; neighbours 2 H at 0.97 Å, 1 Re at 2.20 Å
Volume 170.4 Å³ per formula unit, formation energy -20.32 eV per formula unit